# Crystal structures (calculated, ±5 kJ/mol per atom)

### Cs2S5
Space group P2_12_12_1 (No. 19), 28 atoms in the conventional cell
Cell: a = 6.712 Å, b = 7.098 Å, c = 17.986 Å
Cs ×4 at 0.1100 0.0764 0.0173; neighbours 13 S at 3.44–4.48 Å
Cs ×4 at 0.5763 0.2637 0.3387; neighbours 12 S at 3.39–4.36 Å
S ×4 at 0.0892 0.5737 0.0262; neighbours 1 S at 2.05 Å, 6 Cs at 3.48–3.74 Å
S ×4 at 0.4584 0.2688 0.1552; neighbours 1 S at 2.05 Å, 5 Cs at 3.39–3.67 Å
S ×4 at 0.9263 0.6243 0.1206; neighbours 2 S at 2.05–2.08 Å, 5 Cs at 3.56–4.48 Å
S ×4 at 0.9372 0.3952 0.1923; neighbours 2 S at 2.08 Å, 5 Cs at 3.70–4.37 Å
S ×4 at 0.7508 0.1865 0.1499; neighbours 2 S at 2.05–2.08 Å, 4 Cs at 3.48–3.72 Å
Volume 214.2 Å³ per formula unit, formation energy -524 kJ/mol

---

### MgRh2Bi
Space group I4/mmm (No. 139), 8 atoms in the conventional cell
Cell: a = 4.287 Å, c = 7.100 Å
Mg ×2 at 0.0000 0.0000 0.5000; neighbours 8 Rh at 2.78 Å, 6 Bi at 3.03–3.55 Å
Bi ×2 at 0.5000 0.5000 0.5000; neighbours 8 Rh at 2.78 Å, 6 Mg at 3.03–3.55 Å
Rh ×4 at 0.5000 0.0000 0.7500; neighbours 4 Bi at 2.78 Å, 4 Mg at 2.78 Å, 4 Rh at 3.03 Å
Volume 65.3 Å³ per formula unit, formation energy -113 kJ/mol
Same arrangement of atoms: Ni2AuIn